Relaxed crystal structures (calculated, ±3 kJ/mol per atom)

AgCl
Space group Pm-3m (No. 221), 2 atoms in the conventional cell
Cell: a = 3.356 Å
Ag ×1 at 0.5000 0.5000 0.5000; neighbours 8 Cl at 2.91 Å
Cl ×1 at 0.0000 0.0000 0.0000; neighbours 8 Ag at 2.91 Å
Volume 37.8 Å³ per formula unit, formation energy -103 kJ/mol

AgCl
Space group Pmmn (No. 59), 4 atoms in the conventional cell, origin choice 2
Cell: a = 3.895 Å, b = 5.498 Å, c = 3.881 Å
Ag ×2 at 0.7500 0.7500 0.7472; neighbours 6 Cl at 2.75 Å
Cl ×2 at 0.2500 0.7500 0.2476; neighbours 6 Ag at 2.75 Å
Volume 41.6 Å³ per formula unit, formation energy -127 kJ/mol